Crystal structures (calculated, machine-learned potential, ±1.2 kcal/mol per atom)

TlAgCl3
Space group R3c (No. 161), 30 atoms in the conventional cell
Cell: a = 7.064 Å, c = 17.211 Å
Tl ×6 at 0.6667 0.3333 0.0769
Ag ×6 at 0.6667 0.3333 0.3277
Cl ×18 at 0.4749 0.0007 0.7446
Volume 124.0 Å³ per formula unit, formation energy −81 kcal/mol

NaMnO4
Space group Cmcm (No. 63), 24 atoms in the conventional cell
Cell: a = 5.741 Å, b = 8.747 Å, c = 7.113 Å
Na ×4 at 0.0000 0.5000 0.5000
Mn ×4 at 0.0000 0.1312 0.2500
O ×8 at 0.7689 0.9760 0.7500
O ×8 at 0.0000 0.2356 0.0648
Volume 89.3 Å³ per formula unit, formation energy −189 kcal/mol

NaLi3V4O12
Space group C2 (No. 5), 40 atoms in the conventional cell
Cell: a = 10.125 Å, b = 8.674 Å, c = 5.840 Å, β = 110.26 °
Na ×2 at 0.0000 0.7114 0.0000
Li ×2 at 0.0000 0.9250 0.5000
Li ×2 at 0.0000 0.0881 0.0000
Li ×2 at 0.0000 0.2817 0.5000
V ×4 at 0.7878 0.5932 0.5040
V ×4 at 0.2149 0.4055 0.9969
O ×4 at 0.8597 0.7642 0.5399
O ×4 at 0.1601 0.2270 0.9802
O ×4 at 0.8553 0.4746 0.3126
O ×4 at 0.1456 0.5109 0.1964
O ×4 at 0.6135 0.6122 0.4112
O ×4 at 0.3888 0.4093 0.1033
Volume 240.6 Å³ per formula unit, formation energy −1116 kcal/mol

SmPd3As2
Space group C2/m (No. 12), 36 atoms in the conventional cell
Cell: a = 16.504 Å, b = 4.037 Å, c = 9.937 Å, β = 107.75 °
Sm ×4 at 0.8449 0.0000 0.7982
Sm ×2 at 0.0000 0.0000 0.5000
As ×4 at 0.8014 0.0000 0.3681
As ×4 at 0.5395 0.0000 0.2878
As ×4 at 0.6360 0.0000 0.9550
Pd ×4 at 0.9571 0.0000 0.1683
Pd ×4 at 0.7788 0.0000 0.1091
Pd ×4 at 0.8768 0.5000 0.2997
Pd ×2 at 0.5000 0.0000 0.0000
Pd ×4 at 0.6812 0.0000 0.4675
Volume 105.1 Å³ per formula unit, formation energy −127 kcal/mol


Crystal structures (±0.03 eV/atom)

### CdB2O4
Space group Pccn (No. 56), 56 atoms in the conventional cell
Cell: a = 8.111 Å, b = 13.926 Å, c = 5.039 Å
Cd ×8 at 0.1144 0.6494 0.5251
B ×8 at 0.0337 0.1382 0.4584
B ×8 at 0.2413 0.0505 0.7224
O ×8 at 0.0831 0.1037 0.6982
O ×8 at 0.1094 0.6894 0.0642
O ×8 at 0.1227 0.1204 0.2351
O ×8 at 0.2376 0.5057 0.4718
Volume 71.2 Å³ per formula unit, formation energy -2.377 eV/atom

### Ba2Mn2ClF7
Space group P2_1/m (No. 11), 24 atoms in the conventional cell
Cell: a = 7.787 Å, b = 5.887 Å, c = 9.003 Å, β = 107.16 °
Ba ×2 at 0.3404 0.2500 0.0902
Ba ×2 at 0.3090 0.2500 0.5745
Mn ×2 at 0.8154 0.2500 0.6717
Mn ×2 at 0.8271 0.2500 0.2364
Cl ×2 at 0.8865 0.2500 0.9705
F ×4 at 0.9909 0.9957 0.6580
F ×4 at 0.3642 0.0056 0.8474
F ×2 at 0.7277 0.2500 0.4280
F ×4 at 0.6238 0.4989 0.6603
Volume 197.2 Å³ per formula unit, formation energy -3.449 eV/atom

### Na2FeTiP3O12
Space group P1 (No. 1), 76 atoms in the conventional cell
Cell: a = 8.594 Å, b = 8.724 Å, c = 14.914 Å, α = 73.27 °, β = 89.88 °, γ = 60.63 °
Na: neighbours 6 to 8 O at 2.27–2.96 Å
Ti: neighbours 6 O at 1.84–2.04 Å
Fe: neighbours 6 O at 1.88–2.13 Å
P: neighbours 4 O at 1.50–1.55 Å
O: neighbours 1 P at 1.50–1.55 Å, 0 to 1 Fe at 1.88–2.13 Å, 0 to 3 Na at 2.27–2.96 Å, 0 to 1 Ti at 1.84–2.04 Å
Volume 230.0 Å³ per formula unit, formation energy -2.589 eV/atom

### Cs2RbScCl6
Space group Fm-3m (No. 225), 40 atoms in the conventional cell
Cell: a = 10.998 Å
Cs ×8 at 0.7500 0.2500 0.2500
Rb ×4 at 0.5000 0.0000 0.0000
Sc ×4 at 0.0000 0.0000 0.0000
Cl ×24 at 0.2244 0.0000 0.0000
Volume 332.6 Å³ per formula unit, formation energy -2.425 eV/atom